Relaxed crystal structures (computed, ±0.03 eV/atom)

Li3Fe5O9
Space group C2/c (No. 15), 68 atoms in the conventional cell
Cell: a = 13.173 Å, b = 11.141 Å, c = 5.268 Å, β = 90.80 °
Li ×8; neighbours 4 O at 1.96–2.39 Å
Li ×4; neighbours 3 O at 1.89–2.09 Å
Fe ×8; neighbours 4 O at 1.83–1.89 Å
Fe ×8; neighbours 4 O at 1.85–1.89 Å
Fe ×4; neighbours 6 O at 1.99–2.01 Å
O ×8; neighbours 3 Fe at 1.83–1.99 Å
O ×8; neighbours 2 Fe at 1.85–1.88 Å, 2 Li at 1.96 Å
O ×8; neighbours 2 Fe at 1.88 Å, 2 Li at 2.00–2.09 Å
O ×8; neighbours 3 Fe at 1.89–2.01 Å, 1 Li at 2.39 Å
O ×4; neighbours 2 Fe at 1.85 Å, 1 Li at 1.89 Å
Volume 193.2 Å³ per formula unit, formation energy -1.827 eV/atom

LiFe8O12
Space group Cc (No. 9), 84 atoms in the conventional cell
Cell: a = 8.347 Å, b = 8.336 Å, c = 13.133 Å, β = 108.51 °
Li ×4; neighbours 6 O at 2.08–2.12 Å
Fe ×4; neighbours 4 O at 1.88–1.90 Å
Fe ×4; neighbours 6 O at 1.95–2.05 Å
Fe ×4; neighbours 6 O at 2.03–2.15 Å
Fe ×4; neighbours 4 O at 1.85–1.91 Å
Fe ×4; neighbours 6 O at 1.97–2.05 Å
Fe ×4; neighbours 6 O at 1.96–2.06 Å
Fe ×4; neighbours 4 O at 1.84–1.92 Å
Fe ×4; neighbours 6 O at 1.96–2.04 Å
O ×4; neighbours 3 Fe at 1.85–2.03 Å, 1 Li at 2.09 Å
O ×4; neighbours 4 Fe at 1.88–2.12 Å
O ×4; neighbours 4 Fe at 1.89–2.11 Å
O ×4; neighbours 4 Fe at 1.90–2.10 Å
O ×4; neighbours 4 Fe at 1.92–2.06 Å
O ×4; neighbours 4 Fe at 1.90–2.15 Å
O ×4; neighbours 3 Fe at 1.88–1.97 Å, 1 Li at 2.12 Å
O ×4; neighbours 4 Fe at 1.91–2.05 Å
O ×4; neighbours 3 Fe at 1.88–2.01 Å, 1 Li at 2.09 Å
O ×4; neighbours 3 Fe at 1.88–2.03 Å, 1 Li at 2.10 Å
O ×4; neighbours 3 Fe at 1.84–2.05 Å, 1 Li at 2.08 Å
O ×4; neighbours 3 Fe at 1.87–2.02 Å, 1 Li at 2.11 Å
Volume 216.6 Å³ per formula unit, formation energy -1.743 eV/atom

Li3FeO3
Space group Pnma (No. 62), 28 atoms in the conventional cell
Cell: a = 5.778 Å, b = 5.759 Å, c = 8.273 Å
Li ×8; neighbours 4 O at 1.93–2.06 Å
Li ×4; neighbours 4 O at 1.96–2.05 Å
Fe ×4; neighbours 4 O at 1.83–1.91 Å
O ×4; neighbours 2 Fe at 1.91 Å, 4 Li at 2.05–2.06 Å
O ×4; neighbours 1 Fe at 1.83 Å, 3 Li at 1.93–1.96 Å
O ×4; neighbours 1 Fe at 1.85 Å, 5 Li at 1.95–1.98 Å
Volume 68.8 Å³ per formula unit, formation energy -1.986 eV/atom

Li9Fe2O8
Space group P1 (No. 1), 38 atoms in the conventional cell
Cell: a = 5.401 Å, b = 6.620 Å, c = 10.642 Å, α = 88.84 °, β = 78.95 °, γ = 89.89 °
Li ×1; neighbours 3 O at 1.92–1.98 Å
Li ×1; neighbours 4 O at 1.92–2.05 Å
Li ×1; neighbours 4 O at 1.87–2.15 Å
Li ×1; neighbours 4 O at 1.88–2.10 Å
Li ×1; neighbours 4 O at 1.94–2.04 Å
Li ×1; neighbours 4 O at 1.88–2.01 Å
Li ×1; neighbours 4 O at 1.86–2.19 Å
Li ×1; neighbours 4 O at 1.90–2.06 Å
Li ×1; neighbours 4 O at 1.86–1.99 Å
Li ×1; neighbours 4 O at 1.91–2.19 Å
Li ×1; neighbours 4 O at 1.89–2.08 Å
Li ×1; neighbours 4 O at 1.85–1.95 Å
Li ×1; neighbours 4 O at 1.89–2.06 Å
Li ×1; neighbours 4 O at 1.87–1.99 Å
Li ×1; neighbours 4 O at 1.94–2.08 Å
Li ×1; neighbours 4 O at 1.86–2.16 Å
Li ×1; neighbours 4 O at 1.93–2.07 Å
Li ×1; neighbours 4 O at 1.83–2.16 Å
Fe ×1; neighbours 4 O at 1.86–1.89 Å
Fe ×1; neighbours 4 O at 1.83–1.91 Å
Fe ×1; neighbours 4 O at 1.73–1.90 Å
Fe ×1; neighbours 4 O at 1.76–1.81 Å
O ×1; neighbours 1 Fe at 1.88 Å, 5 Li at 1.88–2.08 Å
O ×1; neighbours 1 Fe at 1.90 Å, 5 Li at 1.92–2.10 Å
O ×1; neighbours 1 Fe at 1.73 Å, 3 Li at 1.92–1.93 Å
O ×1; neighbours 1 Fe at 1.90 Å, 5 Li at 1.92–2.16 Å
O ×1; neighbours 1 Fe at 1.80 Å, 4 Li at 1.86–2.07 Å
O ×1; neighbours 1 Fe at 1.79 Å, 4 Li at 1.94–2.00 Å
O ×1; neighbours 5 Li at 1.87–2.08 Å, 1 Fe at 1.91 Å
O ×1; neighbours 1 Fe at 1.83 Å, 4 Li at 1.86–2.08 Å
O ×1; neighbours 1 Fe at 1.86 Å, 5 Li at 1.88–2.19 Å
O ×1; neighbours 1 Fe at 1.89 Å, 5 Li at 1.90–1.95 Å
O ×1; neighbours 1 Fe at 1.82 Å, 4 Li at 1.89–2.03 Å
O ×1; neighbours 1 Fe at 1.76 Å, 4 Li at 1.89–2.05 Å
O ×1; neighbours 1 Fe at 1.81 Å, 4 Li at 1.85–1.93 Å
O ×1; neighbours 1 Fe at 1.80 Å, 4 Li at 1.95–2.06 Å
O ×1; neighbours 5 Li at 1.83–2.19 Å, 1 Fe at 1.87 Å
O ×1; neighbours 5 Li at 1.87–2.15 Å, 1 Fe at 1.88 Å
Volume 186.7 Å³ per formula unit, formation energy -1.915 eV/atom

Li10Fe21O32
Space group P1 (No. 1), 63 atoms in the conventional cell
Cell: a = 5.870 Å, b = 5.876 Å, c = 19.453 Å, α = 97.69 °, β = 91.02 °, γ = 119.31 °
Li: neighbours 6 O at 2.00–2.25 Å
Fe: neighbours 6 O at 1.94–2.19 Å
O: neighbours 3 to 5 Fe at 1.94–2.19 Å, 0 to 3 Li at 2.00–2.25 Å
Volume 577.2 Å³ per formula unit, formation energy -1.774 eV/atom

Li2FeO2
Space group P2_1/c (No. 14), 10 atoms in the conventional cell
Cell: a = 5.133 Å, b = 3.068 Å, c = 5.503 Å, β = 91.34 °
Li ×4; neighbours 4 O at 1.91–2.01 Å
Fe ×2; neighbours 6 O at 2.07–2.28 Å
O ×4; neighbours 4 Li at 1.91–2.01 Å, 3 Fe at 2.07–2.28 Å
Volume 43.3 Å³ per formula unit, formation energy -1.800 eV/atom

Li5Fe11O16
Space group P2_1/c (No. 14), 64 atoms in the conventional cell
Cell: a = 5.911 Å, b = 11.807 Å, c = 10.284 Å, β = 124.97 °
Li ×4; neighbours 6 O at 2.08–2.25 Å
Li ×4; neighbours 6 O at 2.09–2.19 Å
Li ×2; neighbours 6 O at 2.11–2.17 Å
Fe ×4; neighbours 6 O at 2.06–2.14 Å
Fe ×4; neighbours 6 O at 2.01–2.08 Å
Fe ×4; neighbours 6 O at 2.08–2.12 Å
Fe ×4; neighbours 6 O at 2.04–2.07 Å
Fe ×2; neighbours 6 O at 2.08–2.15 Å
Fe ×2; neighbours 6 O at 2.07–2.10 Å
Fe ×2; neighbours 6 O at 2.02–2.07 Å
O ×4; neighbours 5 Fe at 2.07–2.15 Å, 1 Li at 2.12 Å
O ×4; neighbours 4 Fe at 2.04–2.10 Å, 2 Li at 2.08–2.14 Å
O ×4; neighbours 4 Fe at 2.03–2.09 Å, 2 Li at 2.13–2.19 Å
O ×4; neighbours 4 Fe at 2.06–2.08 Å, 2 Li at 2.14–2.16 Å
O ×4; neighbours 3 Fe at 2.01–2.06 Å, 3 Li at 2.10–2.17 Å
O ×4; neighbours 4 Fe at 2.05–2.10 Å, 2 Li at 2.14–2.25 Å
O ×4; neighbours 5 Fe at 2.04–2.14 Å, 1 Li at 2.09 Å
O ×4; neighbours 4 Fe at 2.05–2.10 Å, 2 Li at 2.11 Å
Volume 294.1 Å³ per formula unit, formation energy -1.758 eV/atom

Li3Fe3O8
Space group R-3m (No. 166), 42 atoms in the conventional cell
Cell: a = 5.630 Å, c = 14.196 Å
Li ×3; neighbours 6 O at 2.02 Å
Li ×6; neighbours 4 O at 1.89–2.03 Å
Fe ×9; neighbours 6 O at 1.85–1.92 Å
O ×18; neighbours 2 Fe at 1.85 Å, 2 Li at 1.89–2.02 Å
O ×6; neighbours 3 Fe at 1.92 Å, 1 Li at 2.03 Å
Volume 129.9 Å³ per formula unit, formation energy -1.593 eV/atom
Same arrangement of atoms: Co3Ni3S8